Relaxed crystal structures (calculated, machine-learned potential, ±0.05 eV/atom)

Eu3Tc
Space group I4mm (No. 107), 8 atoms in the conventional cell
Cell: a = 5.405 Å, c = 7.641 Å
Eu ×4 at 0.5000 0.0000 0.5001; neighbours 4 Tc at 3.30 Å, 10 Eu at 3.31–3.82 Å
Eu ×2 at 0.0000 0.0000 0.7496; neighbours 8 Eu at 3.31 Å, 6 Tc at 3.81–3.84 Å
Tc ×2 at 0.0000 0.0000 0.2516; neighbours 14 Eu at 3.30–3.84 Å
Volume 111.6 Å³ per formula unit, formation energy 0.602 eV/atom

Eu3Te
Space group Pm-3m (No. 221), 4 atoms in the conventional cell
Cell: a = 5.102 Å
Eu ×3 at 0.0000 0.5000 0.5000; neighbours 8 Eu at 3.61 Å, 4 Te at 3.61 Å
Te ×1 at 0.0000 0.0000 0.0000; neighbours 12 Eu at 3.61 Å
Volume 132.8 Å³ per formula unit, formation energy -0.675 eV/atom